Relaxed crystal structures (calculated, ±0.03 eV per atom)

### FeF3
Space group R-3c (No. 167), 24 atoms in the conventional cell
Cell: a = 5.090 Å, c = 13.327 Å
Fe ×6 at 0.3333 0.6667 0.1667; neighbours 6 F at 1.92 Å
F ×18 at 0.3934 0.3934 0.2500; neighbours 2 Fe at 1.92 Å
Volume 49.8 Å³ per formula unit, formation energy -10.33 eV per formula unit
Same arrangement of atoms: IrF3, Pd3N, RhF3, RuF3

### FeF3
Space group Pm-3m (No. 221), 4 atoms in the conventional cell
Cell: a = 3.829 Å
Fe ×1 at 0.5000 0.5000 0.5000; neighbours 6 F at 1.91 Å
F ×3 at 0.0000 0.5000 0.5000; neighbours 2 Fe at 1.91 Å
Volume 56.1 Å³ per formula unit, formation energy -10.28 eV per formula unit
Same arrangement of atoms: TiF3, Cu3N, UO3, TaF3

Crystal structures of Li7FeO4F2 (±7 meV/atom)

1) P1, 134.3 Å³ per formula unit, relative energy 0 meV/atom
   Li: 0 to 3 F at 1.80–2.01 Å, 1 to 4 O at 1.81–2.26 Å
   Fe: 4 O at 1.85–1.92 Å
   O: 1 Fe at 1.85–1.92 Å, 4 to 5 Li at 1.81–2.26 Å
   F: 4 to 5 Li at 1.80–2.01 Å
2) P1, 132.0 Å³ per formula unit, relative energy 3 meV/atom
   Li: 0 to 3 F at 1.81–2.34 Å, 2 to 4 O at 1.85–2.28 Å
   Fe: 3 to 4 O at 1.82–1.91 Å, 0 to 1 F at 2.00 Å
   O: 0 to 1 Fe at 1.82–1.91 Å, 4 to 6 Li at 1.85–2.28 Å
   F: 4 to 5 Li at 1.81–2.34 Å, 0 to 1 Fe at 2.00 Å
3) P1, 129.1 Å³ per formula unit, relative energy 37 meV/atom
   Li: 0 to 3 F at 1.80–2.11 Å, 1 to 6 O at 1.81–2.35 Å
   Fe: 4 O at 1.87–1.97 Å, 0 to 1 F at 2.45 Å
   O: 4 to 6 Li at 1.81–2.35 Å, 1 Fe at 1.87–1.97 Å
   F: 4 to 5 Li at 1.80–2.11 Å, 0 to 1 Fe at 2.45 Å

Fe fluorides (±3 kJ/mol per atom of the compound)

compound  F per Fe  formation energy per Fe (kJ/mol)  formation energy per F (kJ/mol)
FeF2      2.00      -714                              -357
FeF3      3.00      -997                              -332

2 FeF2 + F2 -> 2 FeF3: -565 ± 15 kJ/mol, or -283 per F

Relaxed crystal structures (±1.2 kcal/mol per atom)

Li6FeO4F2
Space group P-1 (No. 2), 13 atoms in the conventional cell
Cell: a = 5.395 Å, b = 5.423 Å, c = 5.537 Å, α = 61.94 °, β = 63.21 °, γ = 62.52 °
Li ×2; neighbours 4 O at 1.91–2.30 Å, 1 F at 1.98 Å
Li ×2; neighbours 1 F at 1.85 Å, 3 O at 1.90–1.95 Å
Li ×2; neighbours 3 O at 1.89–2.28 Å, 2 F at 1.95–2.11 Å
Fe ×1; neighbours 4 O at 1.82 Å, 2 F at 2.20 Å
O ×2; neighbours 1 Fe at 1.82 Å, 5 Li at 1.91–2.30 Å
O ×2; neighbours 1 Fe at 1.83 Å, 5 Li at 1.89–2.28 Å
F ×2; neighbours 4 Li at 1.85–2.11 Å, 1 Fe at 2.20 Å
Volume 121.0 Å³ per formula unit, formation energy -667 kcal/mol

Cs5Cd2Tl11
Space group Amm2 (No. 38), 36 atoms in the conventional cell
Cell: a = 5.549 Å, b = 17.774 Å, c = 13.000 Å
Cs ×4; neighbours 10 Tl at 3.78–4.37 Å, 7 Cs at 4.33–5.55 Å
Cs ×4; neighbours 8 Tl at 3.75–4.00 Å, 8 Cs at 4.46–5.55 Å
Cs ×2; neighbours 7 Tl at 3.75–4.45 Å, 8 Cs at 4.33–5.55 Å
Tl ×4; neighbours 7 Tl at 3.07–3.62 Å, 2 Cd at 3.24 Å, 3 Cs at 3.75–3.95 Å
Tl ×4; neighbours 2 Cd at 3.24 Å, 6 Tl at 3.29–3.44 Å, 4 Cs at 3.84–4.01 Å
Tl ×2; neighbours 2 Cd at 3.20 Å, 8 Tl at 3.35–3.47 Å, 3 Cs at 3.79–4.45 Å
Tl ×4; neighbours 6 Tl at 3.28–3.47 Å, 2 Cd at 3.28 Å, 4 Cs at 3.78–3.97 Å
Tl ×2; neighbours 4 Tl at 3.07–3.35 Å, 6 Cs at 3.78–4.37 Å
Tl ×4; neighbours 2 Cd at 3.21 Å, 6 Tl at 3.29–3.45 Å, 4 Cs at 3.75–4.00 Å
Tl ×2; neighbours 2 Cd at 3.24 Å, 6 Tl at 3.32–3.44 Å, 4 Cs at 3.80–3.89 Å
Cd ×4; neighbours 2 Cd at 2.77 Å, 10 Tl at 3.20–3.28 Å
Volume 641.0 Å³ per formula unit, formation energy -68 kcal/mol

Ag3FeC6N6
Space group C2/m (No. 12), 32 atoms in the conventional cell
Cell: a = 6.734 Å, b = 11.714 Å, c = 7.510 Å, β = 90.21 °
Fe ×2; neighbours 6 C at 1.92 Å
Ag ×4; neighbours 2 N at 2.04 Å
Ag ×2; neighbours 2 N at 2.03 Å
C ×8; neighbours 1 N at 1.16 Å, 1 Fe at 1.92 Å
C ×4; neighbours 1 N at 1.16 Å, 1 Fe at 1.92 Å
N ×8; neighbours 1 C at 1.16 Å, 1 Ag at 2.04 Å
N ×4; neighbours 1 C at 1.16 Å, 1 Ag at 2.03 Å
Volume 296.2 Å³ per formula unit, formation energy 171 kcal/mol

Average Li voltages between lowest structures, 0 K (±0.13 V)

composition without Li,step,Li per unit of it,voltage against Li metal (V)
FeF4,LiFeF4 to Li2FeF4,1 to 2,3.24

Crystal structures of LiFe2F7 (±1.5 kcal/mol)

A) Pna2_1, 142.6 Å³ per formula unit, energy above the lowest 25.2 kcal/mol; a = 10.037 Å, b = 7.405 Å, c = 7.672 Å
   Li: 4 F at 1.81–1.93 Å
   Fe: 5 to 6 F at 1.80–2.15 Å
   F: 1 to 2 Fe at 1.80–2.15 Å, 0 to 1 Li at 1.81–1.93 Å

B) P2_1/m, 130.6 Å³ per formula unit, energy above the lowest 31.2 kcal/mol; a = 4.954 Å, b = 9.161 Å, c = 5.790 Å, β = 96.5 °
   Li: 4 F at 1.88–1.92 Å
   Fe: 6 F at 1.81–2.01 Å
   F: 1 to 2 Fe at 1.81–2.01 Å, 0 to 1 Li at 1.88–1.92 Å

C) P2_1/c, 111.9 Å³ per formula unit, energy above the lowest 0.0 kcal/mol; a = 12.569 Å, b = 4.935 Å, c = 7.246 Å, β = 95.0 °
   Li: 5 F at 1.88–2.16 Å
   Fe: 6 F at 1.86–1.99 Å
   F: 1 to 2 Fe at 1.86–1.99 Å, 0 to 2 Li at 1.88–2.16 Å

D) P2/c, 133.7 Å³ per formula unit, energy above the lowest 21.9 kcal/mol; a = 5.417 Å, b = 5.092 Å, c = 9.868 Å, β = 100.8 °
   Li: 4 F at 1.78–2.16 Å
   Fe: 6 F at 1.82–1.99 Å
   F: 1 to 2 Fe at 1.82–1.99 Å, 0 to 1 Li at 1.78–2.16 Å

Mixtures of solids and their lowest-energy products at 0 K

2 FeF3 + Co -> CoF2 + 2 FeF2
Formation energies (kJ/mol): FeF3 -996.5; Co 0.0; CoF2 -673.1; FeF2 -714.0.
ΔE = 1×(-673.1) + 2×(-714.0) − 2×(-996.5) − 1×(0.0) ≈ -108 ± 17 kJ/mol

Pm2O3 + Fe: no products of lower energy found

DyI3 + Zr: no products of lower energy found

CaF2 + PuF4: no products of lower energy found

Al2Te3 + MnTe -> MnAl2Te4
Formation energies (kJ/mol): Al2Te3 -273; MnTe -114; MnAl2Te4 -399.
ΔE = 1×(-399) − 1×(-273) − 1×(-114) = -12 ± 20 kJ/mol

Sb2Se3 + Dy2Se3: no products of lower energy found

US3 + MnS: no products of lower energy found

Gd2Se3 + Al2Se3: no products of lower energy found

2 USe3 + 2 Al -> Al2Se3 + U2Se3
Formation energies (kJ/mol): USe3 -482; Al 0; Al2Se3 -508; U2Se3 -805.
ΔE = 1×(-508) + 1×(-805) − 2×(-482) − 2×(0) = -349 ± 40 kJ/mol

2 IrBr3 + 3 Ba -> 2 Ir + 3 BaBr2
Formation energies (kJ/mol): IrBr3 -143.1; Ba 0.0; Ir 0.0; BaBr2 -747.5.
ΔE = 2×(0.0) + 3×(-747.5) − 2×(-143.1) − 3×(0.0) ≈ -1956 ± 20 kJ/mol

Crystal structures of Fe3O2F4 (±6 kJ/mol)

a) Pc, 100.2 Å³ per formula unit, relative energy 0.0 kJ/mol
   Fe: 2 O at 1.85–2.00 Å, 4 F at 1.99–2.16 Å
   O: 3 Fe at 1.85–2.00 Å
   F: 3 Fe at 1.99–2.16 Å
b) Cmmm, 99.1 Å³ per formula unit, relative energy 22.3 kJ/mol
   Fe: 1 to 4 O at 1.90–2.02 Å, 2 to 5 F at 1.94–2.09 Å
   O: 3 Fe at 1.90–2.02 Å
   F: 3 Fe at 1.94–2.09 Å
c) C2/m, 100.1 Å³ per formula unit, relative energy 8.2 kJ/mol
   Fe: 1 to 3 O at 1.90–1.96 Å, 3 to 5 F at 2.00–2.21 Å
   O: 3 Fe at 1.90–1.96 Å
   F: 3 Fe at 2.00–2.21 Å